# Polymorphs of Cr3Ru (computed, machine-learned potential, ±3 kJ/mol)

a) Cmmm, 50.0 Å³ per formula unit, relative energy 25.1 kJ/mol
   Cr: 10 Cr at 2.46–2.90 Å, 4 Ru at 2.55–2.98 Å
   Cr: 14 Cr at 2.46–2.90 Å
   Ru: 8 Cr at 2.55–2.98 Å, 6 Ru at 2.56–2.90 Å

b) Pm-3n, 50.0 Å³ per formula unit, relative energy 0.0 kJ/mol
   Cr: 10 Cr at 2.32–2.84 Å, 4 Ru at 2.59 Å
   Ru: 12 Cr at 2.59 Å

* * *

# Polymorphs of Cr4N2Se3 (±6 kJ/mol)

A) Pnma, 141.1 Å³ per formula unit, energy above the lowest 0.0 kJ/mol; a = 6.040 Å, b = 10.366 Å, c = 9.015 Å
   Cr (0.619, 0.750, 0.885): 2 N at 2.01 Å, 5 Se at 2.64–2.96 Å
   Cr (0.788, 0.750, 0.409): 2 N at 1.82 Å, 2 Se at 2.41–2.50 Å
   Cr (0.711, 0.976, 0.077): 2 N at 1.95–1.98 Å, 4 Se at 2.58–2.64 Å
   Se (0.883, 0.750, 0.148): 5 Cr at 2.41–2.86 Å
   Se (0.586, 0.069, 0.329): 5 Cr at 2.58–2.96 Å
   N (0.549, 0.122, 0.993): 4 Cr at 1.82–2.01 Å

B) Pnnm, 137.7 Å³ per formula unit, energy above the lowest 66.2 kJ/mol; a = 6.454 Å, b = 12.766 Å, c = 3.343 Å
   Cr (0.190, 0.433, 0.500): 2 N at 1.92–1.97 Å, 4 Se at 2.60–2.74 Å
   Cr (0.296, 0.142, 0.500): 2 N at 1.95 Å, 4 Se at 2.49–2.64 Å
   Se (0.000, 0.000, 0.500): 6 Cr at 2.64–2.74 Å
   Se (0.351, 0.778, 0.500): 5 Cr at 2.49–2.60 Å
   N (0.115, 0.579, 0.500): 4 Cr at 1.92–1.97 Å